## Crystal structures (calculated, ±0.7 kcal/mol per atom)

### CaHo2Te4
Space group P2/m (No. 10), 7 atoms in the conventional cell
Cell: a = 7.463 Å, b = 4.361 Å, c = 7.600 Å, β = 108.08 °
Ca ×1 at 0.0000 0.0000 0.0000; neighbours 6 Te at 3.10–3.15 Å, 2 Ca at 4.36 Å, 6 Ho at 4.38–4.42 Å
Ho ×1 at 0.5000 0.0000 0.5000; neighbours 6 Te at 3.00–3.06 Å, 6 Ho at 4.32–4.36 Å, 2 Ca at 4.42 Å
Ho ×1 at 0.0000 0.5000 0.5000; neighbours 6 Te at 3.06–3.09 Å, 6 Ho at 4.32–4.36 Å, 4 Ca at 4.38 Å
Te ×2 at 0.2610 0.5000 0.2544; neighbours 3 Ho at 3.06–3.09 Å, 2 Ca at 3.15 Å
Te ×2 at 0.7534 0.0000 0.2616; neighbours 3 Ho at 3.00–3.06 Å, 1 Ca at 3.10 Å
Volume 235.2 Å³ per formula unit, formation energy -275 kcal/mol

### K3Ag2P5O20
Space group P-1 (No. 2), 60 atoms in the conventional cell
Cell: a = 7.182 Å, b = 10.357 Å, c = 13.269 Å, α = 76.19 °, β = 75.89 °, γ = 76.13 °
K ×2 at 0.4524 0.9546 0.8824; neighbours 8 O at 2.74–3.49 Å
K ×2 at 0.5532 0.3690 0.2722; neighbours 10 O at 2.61–3.24 Å
K ×2 at 0.9248 0.7809 0.4784; neighbours 8 O at 2.67–3.45 Å
Ag ×2 at 0.2840 0.5459 0.0460; neighbours 4 O at 2.15–2.65 Å
Ag ×2 at 0.8439 0.1560 0.8561; neighbours 6 O at 1.99–2.45 Å
P ×2 at 0.3555 0.3245 0.8949; neighbours 4 O at 1.48–1.60 Å
P ×2 at 0.9566 0.8050 0.9549; neighbours 4 O at 1.48–1.61 Å
P ×2 at 0.0927 0.2728 0.2346; neighbours 4 O at 1.47–1.63 Å
P ×2 at 0.0835 0.5193 0.2932; neighbours 4 O at 1.48–1.61 Å
P ×2 at 0.7351 0.7406 0.2870; neighbours 4 O at 1.46–1.62 Å
O ×2 at 0.6175 0.5411 0.0945; neighbours 1 P at 1.49 Å, 2 Ag at 2.15–2.61 Å, 1 K at 2.61 Å
O ×2 at 0.8606 0.6894 0.0415; neighbours 2 P at 1.60 Å
O ×2 at 0.3444 0.3473 0.7730; neighbours 2 P at 1.60–1.61 Å, 1 K at 3.08 Å
O ×2 at 0.5016 0.8001 0.0759; neighbours 1 P at 1.48 Å, 1 Ag at 2.40 Å, 2 K at 2.74–2.83 Å
O ×2 at 0.1433 0.8065 0.9854; neighbours 1 P at 1.50 Å, 2 Ag at 2.25–2.65 Å, 1 K at 2.88 Å
O ×2 at 0.1907 0.0688 0.0610; neighbours 1 P at 1.48 Å, 1 Ag at 2.37 Å, 2 K at 2.78–2.94 Å
O ×2 at 0.9745 0.2622 0.1479; neighbours 2 P at 1.60–1.62 Å, 1 K at 3.15 Å
O ×2 at 0.3034 0.2690 0.1865; neighbours 1 P at 1.49 Å, 2 K at 2.75–2.83 Å
O ×2 at 0.9742 0.8159 0.6649; neighbours 1 P at 1.47 Å, 1 K at 2.70 Å
O ×2 at 0.0129 0.5713 0.7552; neighbours 2 P at 1.61–1.63 Å, 1 K at 3.24 Å
O ×2 at 0.2085 0.5976 0.2036; neighbours 1 P at 1.50 Å, 2 Ag at 2.19–2.45 Å, 1 K at 3.13 Å
O ×2 at 0.1763 0.4353 0.3811; neighbours 1 P at 1.48 Å, 2 K at 2.67–2.75 Å
O ×2 at 0.8292 0.8433 0.2038; neighbours 1 P at 1.49 Å, 1 Ag at 2.29 Å, 1 K at 2.78 Å
O ×2 at 0.4094 0.2172 0.6223; neighbours 1 P at 1.46 Å, 1 K at 3.01 Å
O ×2 at 0.8970 0.6220 0.3385; neighbours 2 P at 1.59–1.62 Å, 1 K at 2.83 Å
O ×2 at 0.8107 0.1283 0.7184; neighbours 1 Ag at 1.99 Å, 2 K at 2.93–3.49 Å
O ×2 at 0.3202 0.8607 0.5377; neighbours 2 O at 1.25–1.27 Å, 2 K at 3.17–3.45 Å
O ×2 at 0.4121 0.9025 0.5903; neighbours 1 O at 1.27 Å, 1 K at 2.96 Å
O ×2 at 0.4366 0.5304 0.5294; neighbours 1 O at 1.20 Å, 1 K at 3.08 Å
O ×2 at 0.2196 0.9490 0.4795; neighbours 1 O at 1.25 Å, 2 K at 2.88–3.05 Å
Volume 456.1 Å³ per formula unit, formation energy -1208 kcal/mol

### Ho2Nb2S7O30
Space group P2_1 (No. 4), 82 atoms in the conventional cell
Cell: a = 6.972 Å, b = 12.555 Å, c = 12.727 Å, β = 90.88 °
Ho ×2 at 0.5846 0.8064 0.0457; neighbours 8 O at 2.27–2.43 Å
Ho ×2 at 0.3970 0.6997 0.5642; neighbours 8 O at 2.28–2.54 Å
Nb ×2 at 0.9679 0.6411 0.8857; neighbours 6 O at 1.73–2.13 Å
Nb ×2 at 0.0149 0.8607 0.3880; neighbours 6 O at 1.73–2.16 Å
S ×2 at 0.3452 0.5030 0.7612; neighbours 4 O at 1.45–1.47 Å
S ×2 at 0.8956 0.3717 0.8724; neighbours 4 O at 1.44–1.49 Å
S ×2 at 0.1188 0.1211 0.3741; neighbours 4 O at 1.44–1.49 Å
S ×2 at 0.2872 0.5642 0.0702; neighbours 4 O at 1.43–1.50 Å
S ×2 at 0.6852 0.9366 0.5676; neighbours 4 O at 1.42–1.58 Å
S ×2 at 0.6809 0.6849 0.3104; neighbours 4 O at 1.43–1.50 Å
S ×2 at 0.2888 0.8283 0.8187; neighbours 4 O at 1.42–1.57 Å
O ×2 at 0.7764 0.6964 0.9512; neighbours 1 Nb at 1.73 Å, 1 Ho at 2.28 Å
O ×2 at 0.1959 0.7914 0.4518; neighbours 1 Nb at 1.73 Å, 1 Ho at 2.30 Å
O ×2 at 0.4589 0.5707 0.6938; neighbours 1 S at 1.45 Å, 1 Ho at 2.35 Å
O ×2 at 0.5344 0.9377 0.1697; neighbours 1 S at 1.46 Å, 1 Ho at 2.31 Å
O ×2 at 0.2214 0.5700 0.8267; neighbours 1 S at 1.47 Å, 1 Nb at 2.13 Å
O ×2 at 0.7786 0.9329 0.3030; neighbours 1 S at 1.47 Å, 1 Nb at 2.16 Å
O ×2 at 0.0848 0.3395 0.9066; neighbours 1 S at 1.44 Å, 1 Ho at 2.41 Å
O ×2 at 0.9293 0.1516 0.4047; neighbours 1 S at 1.44 Å, 1 Ho at 2.39 Å
O ×2 at 0.7439 0.3179 0.9278; neighbours 1 S at 1.45 Å, 1 Ho at 2.32 Å
O ×2 at 0.2707 0.1749 0.4313; neighbours 1 S at 1.44 Å, 1 Ho at 2.34 Å
O ×2 at 0.8704 0.4882 0.8880; neighbours 1 S at 1.49 Å, 1 Nb at 2.04 Å
O ×2 at 0.1455 0.0042 0.3895; neighbours 1 S at 1.49 Å, 1 Nb at 2.02 Å
O ×2 at 0.1319 0.8489 0.2416; neighbours 1 S at 1.49 Å, 1 Nb at 2.05 Å
O ×2 at 0.8544 0.6431 0.7399; neighbours 1 S at 1.49 Å, 1 Nb at 2.01 Å
O ×2 at 0.4503 0.6281 0.0382; neighbours 1 S at 1.45 Å, 1 Ho at 2.43 Å
O ×2 at 0.5274 0.8666 0.5365; neighbours 1 S at 1.46 Å, 1 Ho at 2.31 Å
O ×2 at 0.5255 0.7152 0.3791; neighbours 1 S at 1.45 Å, 1 Ho at 2.54 Å
O ×2 at 0.4472 0.7875 0.8836; neighbours 1 S at 1.46 Å, 1 Ho at 2.27 Å
O ×2 at 0.3080 0.4527 0.0490; neighbours 1 S at 1.43 Å, 1 Ho at 2.33 Å
O ×2 at 0.6543 0.0432 0.5250; neighbours 1 S at 1.46 Å, 1 Ho at 2.29 Å
O ×2 at 0.6527 0.7145 0.2025; neighbours 1 S at 1.43 Å, 1 Ho at 2.35 Å
O ×2 at 0.3089 0.7911 0.7108; neighbours 1 S at 1.46 Å, 1 Ho at 2.28 Å
O ×2 at 0.2956 0.5886 0.1858; neighbours 1 S at 1.50 Å
O ×2 at 0.7375 0.9325 0.6757; neighbours 1 S at 1.42 Å
O ×2 at 0.6712 0.5665 0.3267; neighbours 1 S at 1.50 Å
O ×2 at 0.2530 0.9390 0.8303; neighbours 1 S at 1.42 Å
O ×2 at 0.1033 0.6049 0.0276; neighbours 1 S at 1.48 Å, 1 Nb at 2.08 Å
O ×2 at 0.8627 0.8922 0.5064; neighbours 1 S at 1.58 Å, 1 Nb at 1.90 Å
O ×2 at 0.8699 0.7223 0.3498; neighbours 1 S at 1.48 Å, 1 Nb at 2.06 Å
O ×2 at 0.1065 0.7699 0.8612; neighbours 1 S at 1.57 Å, 1 Nb at 1.91 Å
Volume 556.9 Å³ per formula unit, formation energy -1863 kcal/mol